# Crystal structures (calculated, ±1.5 kcal/mol per atom)

### PuTh
Space group R-3m (No. 166), 6 atoms in the conventional cell
Cell: a = 3.492 Å, c = 16.897 Å
Pu ×3 at 0.0000 0.0000 0.0000
Th ×3 at 0.3333 0.6667 0.1667
Volume 59.5 Å³ per formula unit, formation energy 2 kcal/mol
Same arrangement of atoms: NiPd, CoNi, MoPd, PdPt

### TmPu3
Space group I4/mmm (No. 139), 8 atoms in the conventional cell
Cell: a = 4.762 Å, c = 9.533 Å
Tm ×2 at 0.5000 0.5000 0.5000
Pu ×4 at 0.0000 0.5000 0.2500
Pu ×2 at 0.5000 0.5000 0.0000
Volume 108.1 Å³ per formula unit, formation energy 1 kcal/mol
Same arrangement of atoms: MgPb3, K3Tb, AgIn3, LiAu3

### Y3Pu
Space group P6_3/mmc (No. 194), 8 atoms in the conventional cell
Cell: a = 7.162 Å, c = 5.667 Å
Y ×6 at 0.3374 0.1687 0.7500
Pu ×2 at 0.6667 0.3333 0.2500
Volume 125.9 Å³ per formula unit, formation energy 5 kcal/mol
Same arrangement of atoms: ScHf3, Fe3S, Tc3Rh, NdY3

### YbPu3
Space group P6_3/mmc (No. 194), 8 atoms in the conventional cell
Cell: a = 6.866 Å, c = 5.559 Å
Yb ×2 at 0.6667 0.3333 0.2500
Pu ×6 at 0.3271 0.1636 0.7500
Volume 113.5 Å³ per formula unit, formation energy 9 kcal/mol
Same arrangement of atoms: Au3Ge, FeAl3, Sc3Bi, TcRh3


# Crystal structures (±0.07 eV/atom)

### Pu2Zn17
Space group R-3m (No. 166), 57 atoms in the conventional cell
Cell: a = 8.942 Å, c = 13.137 Å
Pu ×6 at 0.3333 0.6667 0.3310; neighbours 19 Zn at 3.10–3.44 Å, 1 Pu at 4.32 Å
Zn ×9 at 0.8333 0.6667 0.1667; neighbours 10 Zn at 2.58–2.73 Å, 2 Pu at 3.40 Å
Zn ×18 at 0.2967 0.0000 0.0000; neighbours 10 Zn at 2.58–2.96 Å, 2 Pu at 3.16 Å
Zn ×18 at 0.1709 0.3419 0.1812; neighbours 9 Zn at 2.54–2.85 Å, 3 Pu at 3.19–3.44 Å
Zn ×6 at 0.3333 0.6667 0.5666; neighbours 13 Zn at 2.63–2.96 Å, 1 Pu at 3.10 Å
Volume 303.2 Å³ per formula unit, formation energy -0.208 eV/atom

### Pu13Zn58
Space group P6_3/mmc (No. 194), 142 atoms in the conventional cell
Cell: a = 14.342 Å, c = 13.877 Å
Pu ×12 at 0.4114 0.2057 0.5521; neighbours 18 Zn at 3.02–3.82 Å, 1 Pu at 4.63 Å
Pu ×6 at 0.4582 0.5418 0.7500; neighbours 17 Zn at 3.01–3.62 Å, 2 Pu at 4.48 Å
Pu ×6 at 0.8735 0.7469 0.2500; neighbours 17 Zn at 3.01–3.81 Å, 4 Pu at 4.48–4.63 Å
Pu ×2 at 0.0000 0.0000 0.0000; neighbours 14 Zn at 2.88–3.47 Å
Zn ×12 at 0.4725 0.2362 0.1584; neighbours 6 Zn at 2.54–2.73 Å, 4 Pu at 3.01–3.09 Å
Zn ×12 at 0.0000 0.2008 0.0000; neighbours 6 Zn at 2.57–2.88 Å, 5 Pu at 2.88–3.81 Å
Zn ×24 at 0.6351 0.9648 0.6025; neighbours 6 Zn at 2.55–3.03 Å, 4 Pu at 3.06–3.25 Å
Zn ×12 at 0.6015 0.3985 0.0517; neighbours 7 Zn at 2.59–2.86 Å, 3 Pu at 3.10–3.13 Å
Zn ×12 at 0.0952 0.9048 0.3439; neighbours 6 Zn at 2.60–2.90 Å, 4 Pu at 3.10–3.21 Å
Zn ×12 at 0.5637 0.1273 0.6433; neighbours 10 Zn at 2.54–3.03 Å, 3 Pu at 3.01–3.18 Å
Zn ×6 at 0.7306 0.2694 0.7500; neighbours 10 Zn at 2.57–2.75 Å, 2 Pu at 3.17 Å
Zn ×12 at 0.9154 0.6346 0.7500; neighbours 8 Zn at 2.55–2.99 Å, 4 Pu at 3.14–3.29 Å
Zn ×2 at 0.0000 0.0000 0.7500; neighbours 6 Zn at 2.70 Å, 5 Pu at 3.14–3.47 Å
Zn ×2 at 0.3333 0.6667 0.7500; neighbours 6 Zn at 2.73 Å, 3 Pu at 3.10 Å
Zn ×6 at 0.5000 0.0000 0.5000; neighbours 8 Zn at 2.54–2.65 Å, 6 Pu at 3.62–3.82 Å
Zn ×4 at 0.6667 0.3333 0.9033; neighbours 9 Zn at 2.62–2.66 Å, 3 Pu at 3.23 Å
Volume 1236.1 Å³ per formula unit, formation energy -0.226 eV/atom

### PuZn2
Space group Fd-3m (No. 227), 24 atoms in the conventional cell, origin choice 2
Cell: a = 7.675 Å
Pu ×8 at 0.6250 0.6250 0.6250; neighbours 12 Zn at 3.18 Å, 4 Pu at 3.32 Å
Zn ×16 at 0.7500 0.2500 0.5000; neighbours 6 Zn at 2.71 Å, 6 Pu at 3.18 Å
Volume 56.5 Å³ per formula unit, formation energy -0.281 eV/atom

### Pu3Zr
Space group I4/mmm (No. 139), 8 atoms in the conventional cell
Cell: a = 4.611 Å, c = 9.228 Å
Pu ×4 at 0.0000 0.5000 0.2500; neighbours 14 Pu at 3.26–4.61 Å, 4 Zr at 3.26 Å
Pu ×2 at 0.0000 0.0000 0.5000; neighbours 4 Zr at 3.26 Å, 12 Pu at 3.26–4.61 Å
Zr ×2 at 0.5000 0.5000 0.5000; neighbours 12 Pu at 3.26 Å
Volume 98.1 Å³ per formula unit, formation energy 0.034 eV/atom